Crystal structures of Li3Mo2P3O12 (calculated, ±13 kJ/mol)

a) C2/c, 237.7 Å³ per formula unit, energy above the lowest 49.3 kJ/mol
   Li: 4 O at 1.93–2.23 Å
   Mo: 6 O at 2.05–2.12 Å
   P: 4 O at 1.50–1.55 Å
   O: 1 P at 1.50–1.55 Å, 1 Mo at 2.05–2.12 Å, 0 to 2 Li at 1.93–2.23 Å
b) P2_1/c, 232.3 Å³ per formula unit, energy above the lowest 15.6 kJ/mol
   Li: 4 O at 1.90–2.14 Å
   Mo: 6 O at 2.02–2.15 Å
   P: 4 O at 1.50–1.56 Å
   O: 1 P at 1.50–1.56 Å, 0 to 2 Li at 1.90–2.14 Å, 1 Mo at 2.02–2.15 Å
c) P2_1/c, 226.7 Å³ per formula unit, energy above the lowest 9.6 kJ/mol
   Li: 4 to 5 O at 1.93–2.47 Å
   Mo: 6 O at 2.04–2.14 Å
   P: 4 O at 1.50–1.56 Å
   O: 1 P at 1.50–1.56 Å, 0 to 2 Li at 1.93–2.47 Å, 1 Mo at 2.04–2.14 Å
d) C2/m, 206.0 Å³ per formula unit, energy above the lowest 12.1 kJ/mol
   Li: 4 to 6 O at 1.88–2.23 Å
   Mo: 6 O at 2.05–2.13 Å
   P: 4 O at 1.50–1.57 Å
   O: 1 P at 1.50–1.57 Å, 0 to 2 Li at 1.88–2.23 Å, 0 to 2 Mo at 2.05–2.13 Å
e) R-3, 236.6 Å³ per formula unit, energy above the lowest 0.0 kJ/mol
   Li: 4 O at 1.91–2.11 Å
   Mo: 6 O at 2.05–2.14 Å
   P: 4 O at 1.49–1.57 Å
   O: 1 P at 1.49–1.57 Å, 0 to 2 Li at 1.91–2.11 Å, 1 Mo at 2.05–2.14 Å

Crystal structures of Li3Mo2P5O18 (±7 meV/atom)

1) P-1, 315.4 Å³ per formula unit, energy above the lowest 0 meV/atom; a = 6.515 Å, b = 9.476 Å, c = 10.326 Å, α = 97.3 °, β = 92.3 °, γ = 92.8 °
   Li: 4 O at 1.83–2.22 Å
   Mo: 6 O at 1.94–2.15 Å
   P: 4 O at 1.47–1.62 Å
   O: 1 to 2 P at 1.47–1.62 Å, 0 to 1 Mo at 1.94–2.15 Å, 0 to 2 Li at 1.83–2.22 Å

2) P-1, 317.6 Å³ per formula unit, energy above the lowest 1 meV/atom; a = 6.516 Å, b = 9.394 Å, c = 10.465 Å, α = 96.3 °, β = 92.9 °, γ = 92.3 °
   Li: 4 O at 1.86–2.24 Å
   Mo: 6 O at 1.92–2.15 Å
   P: 4 O at 1.48–1.62 Å
   O: 1 to 2 P at 1.48–1.62 Å, 0 to 2 Li at 1.86–2.24 Å, 0 to 1 Mo at 1.92–2.15 Å

Crystal structures of Mo2P3O13 (±3 kcal/mol)

a) P-1, 250.1 Å³ per formula unit, energy above the lowest 1.8 kcal/mol; a = 6.323 Å, b = 7.388 Å, c = 11.248 Å, α = 76.8 °, β = 86.4 °, γ = 78.0 °
   Mo: 6 O at 1.66–2.18 Å
   P: 4 O at 1.49–1.61 Å
   O: 0 to 1 Mo at 1.66–2.18 Å, 0 to 2 P at 1.49–1.61 Å
b) Cc, 269.7 Å³ per formula unit, energy above the lowest 4.7 kcal/mol; a = 10.647 Å, b = 14.455 Å, c = 8.703 Å, β = 126.3 °
   Mo: 6 O at 1.66–2.19 Å
   P: 4 O at 1.48–1.61 Å
   O: 0 to 2 P at 1.48–1.61 Å, 0 to 1 Mo at 1.66–2.19 Å
c) P2_1/c, 273.7 Å³ per formula unit, energy above the lowest 1.3 kcal/mol; a = 9.693 Å, b = 18.595 Å, c = 6.323 Å, β = 106.1 °
   Mo: 6 O at 1.65–2.21 Å
   P: 4 O at 1.48–1.61 Å
   O: 0 to 2 P at 1.48–1.61 Å, 0 to 1 Mo at 1.65–2.21 Å
d) P-1, 268.3 Å³ per formula unit, energy above the lowest 4.6 kcal/mol; a = 8.740 Å, b = 8.819 Å, c = 8.909 Å, α = 111.1 °, β = 105.6 °, γ = 110.2 °
   Mo: 6 O at 1.66–2.21 Å
   P: 4 O at 1.47–1.60 Å
   O: 0 to 2 P at 1.47–1.60 Å, 0 to 1 Mo at 1.66–2.21 Å
e) P2_1/c, 239.5 Å³ per formula unit, energy above the lowest 0.0 kcal/mol; a = 6.344 Å, b = 22.186 Å, c = 8.472 Å, β = 126.6 °
   Mo: 6 O at 1.66–2.16 Å
   P: 4 O at 1.49–1.62 Å
   O: 0 to 2 P at 1.49–1.62 Å, 0 to 1 Mo at 1.66–2.16 Å